Crystal structures of Li4NiFe5O12 (calculated, from a machine-learned potential, ±14 kJ/mol)

A) C2, 216.0 Å³ per formula unit, relative energy 9.9 kJ/mol
   Li: 5 O at 1.97–2.26 Å
   Fe: 6 O at 1.83–2.14 Å
   Ni: 6 O at 2.02–2.06 Å
   O: 2 to 3 Fe at 1.83–2.14 Å, 1 to 2 Li at 1.97–2.26 Å, 0 to 1 Ni at 2.02–2.06 Å

B) P1, 214.7 Å³ per formula unit, relative energy 0.0 kJ/mol
   Li: 5 O at 1.96–2.37 Å
   Fe: 6 O at 1.82–2.07 Å
   Ni: 6 O at 1.90–2.05 Å
   O: 2 to 3 Fe at 1.82–2.07 Å, 0 to 1 Ni at 1.90–2.05 Å, 1 to 2 Li at 1.96–2.37 Å

Crystal structures of Li4P2O7 (±8 kJ/mol)

a) C2/c, 142.1 Å³ per formula unit, relative energy 4.3 kJ/mol
   Li: 4 O at 1.85–2.01 Å
   P: 4 O at 1.50–1.61 Å
   O: 1 to 2 P at 1.50–1.61 Å, 0 to 3 Li at 1.85–2.01 Å
b) P-1, 139.6 Å³ per formula unit, relative energy 0.5 kJ/mol
   Li: 4 O at 1.86–2.07 Å
   P: 4 O at 1.50–1.63 Å
   O: 1 to 2 P at 1.50–1.63 Å, 1 to 3 Li at 1.86–2.07 Å
c) P2_1/c, 139.3 Å³ per formula unit, relative energy 0.0 kJ/mol
   Li: 4 O at 1.85–2.04 Å
   P: 4 O at 1.50–1.63 Å
   O: 1 to 2 P at 1.50–1.63 Å, 1 to 3 Li at 1.85–2.04 Å

Crystal structures of Li4RhH7S3O13 (±18 kJ/mol)

1) P1, 272.1 Å³ per formula unit, relative energy 0.0 kJ/mol; a = 6.051 Å, b = 6.874 Å, c = 6.940 Å, α = 73.7 °, β = 81.4 °, γ = 81.0 °
   Li: 3 to 5 O at 1.87–2.31 Å
   H: 1 O at 0.96–1.00 Å
   Rh: 6 O at 2.00–2.06 Å
   S: 3 O at 1.47–1.61 Å
   O: 0 to 1 S at 1.47–1.61 Å, 0 to 3 Li at 1.87–2.31 Å, 0 to 1 Rh at 2.00–2.06 Å, 0 to 2 H at 0.96–1.00 Å
2) P1, 313.5 Å³ per formula unit, relative energy 1286.0 kJ/mol; a = 6.899 Å, b = 7.038 Å, c = 7.272 Å, α = 87.4 °, β = 64.8 °, γ = 79.2 °
   Li: 4 to 5 O at 1.82–2.48 Å
   H: 1 O at 0.96–1.01 Å
   Rh: 5 O at 1.98–2.20 Å, 1 S at 2.21 Å
   S: 1 O at 1.49 Å, 1 to 2 S at 2.14–2.42 Å, 0 to 1 Rh at 2.21 Å
   O: 0 to 1 O at 1.33–1.49 Å, 0 to 3 Li at 1.82–2.48 Å, 0 to 1 S at 1.49 Å, 0 to 1 Rh at 1.98–2.20 Å, 0 to 2 H at 0.96–1.01 Å